Relaxed crystal structures (computed, ±0.03 eV per atom)

NaTaWO7
Space group Ima2 (No. 46), 40 atoms in the conventional cell
Cell: a = 7.265 Å, b = 10.061 Å, c = 7.572 Å
Na ×4 at 0.7500 0.2382 0.7455; neighbours 8 O at 2.51–2.70 Å
Ta ×4 at 0.0000 0.0000 0.4806; neighbours 6 O at 1.91–2.04 Å
W ×4 at 0.7500 0.7709 0.7798; neighbours 6 O at 1.76–2.32 Å
O ×4 at 0.7500 0.0805 0.0099; neighbours 2 Na at 2.55 Å
O ×8 at 0.4323 0.1330 0.3130; neighbours 1 Ta at 1.91 Å, 1 W at 1.93 Å, 1 Na at 2.70 Å
O ×4 at 0.7500 0.8245 0.0008; neighbours 2 W at 1.76–2.32 Å
O ×8 at 0.0659 0.1263 0.6814; neighbours 1 W at 1.85 Å, 1 Ta at 2.04 Å, 1 Na at 2.60 Å
O ×4 at 0.7500 0.4258 0.9956; neighbours 2 Ta at 1.97 Å, 2 Na at 2.51–2.67 Å
Volume 138.4 Å³ per formula unit, formation energy -20.60 eV per formula unit

NaTaWO6
Space group Ima2 (No. 46), 36 atoms in the conventional cell
Cell: a = 7.255 Å, b = 10.166 Å, c = 7.468 Å
Na ×4 at 0.2500 0.7433 0.2581; neighbours 6 O at 2.51–2.67 Å
Ta ×4 at 0.5000 0.5000 0.5201; neighbours 6 O at 1.90–2.05 Å
W ×4 at 0.7500 0.7705 0.7221; neighbours 6 O at 1.76–2.22 Å
O ×8 at 0.5643 0.8745 0.8138; neighbours 1 W at 1.84 Å, 1 Ta at 2.05 Å, 1 Na at 2.61 Å
O ×4 at 0.7500 0.6840 0.9951; neighbours 2 W at 1.76–2.22 Å
O ×8 at 0.4337 0.3678 0.6882; neighbours 1 Ta at 1.90 Å, 1 W at 1.95 Å, 1 Na at 2.67 Å
O ×4 at 0.2500 0.5735 0.5027; neighbours 2 Ta at 1.97 Å, 2 Na at 2.51–2.67 Å
Volume 137.7 Å³ per formula unit, formation energy -23.03 eV per formula unit

NaTbO2
Space group I4_1/amd (No. 141), 16 atoms in the conventional cell, origin choice 2
Cell: a = 4.613 Å, c = 10.324 Å
Na ×4 at 0.0000 0.2500 0.8750; neighbours 6 O at 2.32–2.87 Å
Tb ×4 at 0.0000 0.7500 0.6250; neighbours 6 O at 2.29–2.32 Å
O ×8 at 0.5000 0.7500 0.6527; neighbours 3 Tb at 2.29–2.32 Å, 3 Na at 2.32–2.87 Å
Volume 54.9 Å³ per formula unit, formation energy -12.26 eV per formula unit
Same arrangement of atoms: NaYbO2, MgCuO2, LiVO2, AgErSe2

Na2TbO3
Space group P-1 (No. 2), 144 atoms in the conventional cell
Cell: a = 7.343 Å, b = 7.511 Å, c = 35.859 Å, α = 90.56 °, β = 94.46 °, γ = 107.70 °
Tb: neighbours 6 O at 1.99–2.36 Å
Na: neighbours 6 O at 2.31–2.78 Å
O: neighbours 1 to 3 Tb at 1.99–2.36 Å, 3 to 5 Na at 2.31–2.78 Å
Volume 78.2 Å³ per formula unit, formation energy -15.33 eV per formula unit

Na2TbO3
Space group P-1 (No. 2), 18 atoms in the conventional cell
Cell: a = 5.638 Å, b = 5.728 Å, c = 8.517 Å, α = 70.47 °, β = 72.75 °, γ = 62.74 °
Na ×2 at 0.7149 0.0501 0.3346; neighbours 6 O at 2.27–2.70 Å
Na ×2 at 0.8291 0.8528 0.9981; neighbours 6 O at 2.27–2.61 Å
Na ×2 at 0.3938 0.7300 0.3335; neighbours 6 O at 2.36–2.44 Å
Tb ×1 at 0.5000 0.5000 0.0000; neighbours 6 O at 2.14–2.26 Å
Tb ×2 at 0.0398 0.3810 0.3335; neighbours 6 O at 2.14–2.24 Å
O ×2 at 0.1469 0.7150 0.1597; neighbours 2 Tb at 2.14–2.20 Å, 4 Na at 2.27–2.70 Å
O ×2 at 0.2312 0.5560 0.8272; neighbours 2 Tb at 2.18–2.26 Å, 4 Na at 2.32–2.51 Å
O ×2 at 0.4078 0.1648 0.1707; neighbours 2 Tb at 2.16–2.20 Å, 4 Na at 2.27–2.61 Å
O ×2 at 0.2695 0.3637 0.5084; neighbours 2 Tb at 2.14–2.20 Å, 4 Na at 2.27–2.68 Å
O ×1 at 0.0000 0.0000 0.5000; neighbours 2 Tb at 2.24 Å, 4 Na at 2.30–2.41 Å
Volume 75.7 Å³ per formula unit, formation energy -15.42 eV per formula unit

Na2TbO3
Space group Immm (No. 71), 12 atoms in the conventional cell
Cell: a = 3.316 Å, b = 4.435 Å, c = 10.275 Å
Na ×4 at 0.0000 0.5000 0.6753; neighbours 6 O at 2.25–2.54 Å
Tb ×2 at 0.5000 0.0000 0.5000; neighbours 6 O at 2.18–2.22 Å
O ×2 at 0.0000 0.0000 0.0000; neighbours 2 Tb at 2.22 Å, 4 Na at 2.45 Å
O ×4 at 0.0000 0.0000 0.6377; neighbours 2 Tb at 2.18 Å, 4 Na at 2.25–2.54 Å
Volume 75.6 Å³ per formula unit, formation energy -15.36 eV per formula unit